Mixtures of solids and their lowest-energy products at 0 K (calculated, from a machine-learned potential)

MoS2 + 2 Zn ⟶ Mo + 2 ZnS   -1.31 ± 0.17 eV
TlBr3 + Sc ⟶ Tl + ScBr3   -5.28 ± 0.1 eV

* * *

SiO2 + RuO2: no products of lower energy found

7 In2Te3 + HfTe2 -> HfTe3 + 2 In7Te10
Formation energies (eV): In2Te3 -1.967; HfTe2 -2.971; HfTe3 -3.049; In7Te10 -6.880.
ΔE = 1×(-3.049) + 2×(-6.880) − 7×(-1.967) − 1×(-2.971) ≈ -0.07 ± 1.1 eV

2 AgI + Tl -> Ag + TlAgI2
Formation energies (eV): AgI -0.646; Tl 0.000; Ag 0.000; TlAgI2 -2.022.
ΔE = 1×(0.000) + 1×(-2.022) − 2×(-0.646) − 1×(0.000) ≈ -0.73 ± 0.1 eV

* * *

CoI2 + NaI: no products of lower energy found
3 Rb2O + 2 La -> 6 Rb + La2O3   -196 ± 5 kcal/mol
Hg2I2 + BiI3: no products of lower energy found
AgI + BaI2: no products of lower energy found
HBr + GeBr4: no products of lower energy found
EuO + Re: no products of lower energy found

* * *

BI3 + EuI2: no products of lower energy found

HfCl4 + CaCl2: no products of lower energy found

MgCl2 + PmCl3: no products of lower energy found

GaN + Lu → Ga + LuN
Formation energies (kcal/mol): GaN -31.5; Lu 0.0; Ga 0.0; LuN -92.4.
ΔE = 1×(0.0) + 1×(-92.4) − 1×(-31.5) − 1×(0.0) ≈ -61 ± 6 kcal/mol

Ac2O3 + MoO2: no products of lower energy found

InF3 + MnF2: no products of lower energy found

NdCl3 + VCl5: no products of lower energy found

MgO + Pd: no products of lower energy found

* * *

3 CF4 + 4 Tb ⟶ 3 C + 4 TbF3
Formation energies (eV): CF4 −9.98; Tb 0.00; C 0.00; TbF3 −17.60.
ΔE = 3×(0.00) + 4×(−17.60) − 3×(−9.98) − 4×(0.00) = −40.46 ± 0.4 eV

KBr + ZrBr4: no products of lower energy found

CrBr3 + Os: no products of lower energy found

Yb2O3 + Ac: no products of lower energy found

WF6 + 2 Tb ⟶ W + 2 TbF3
Formation energies (eV): WF6 −18.598; Tb 0.000; W 0.000; TbF3 −17.602.
ΔE = 1×(0.000) + 2×(−17.602) − 1×(−18.598) − 2×(0.000) ≈ −16.61 ± 0.18 eV

5 Ce2S3 + 5 Eu2S3 ⟶ Ce10S19 + Eu3S4 + 7 EuS
Formation energies (eV): Ce2S3 −12.323; Eu2S3 −10.059; Ce10S19 −63.260; Eu3S4 −15.203; EuS −4.955.
ΔE = 1×(−63.260) + 1×(−15.203) + 7×(−4.955) − 5×(−12.323) − 5×(−10.059) ≈ −1.24 ± 0.9 eV

Tb2O3 + Ga: no products of lower energy found

BaCl2 + Mo: no products of lower energy found

18 Ga2Se3 + 27 Zr ⟶ 21 GaSe + 5 ZrGa3 + 11 Zr2Se3
Formation energies (eV): Ga2Se3 −3.7116; Zr 0.0000; GaSe −1.4210; ZrGa3 −2.2847; Zr2Se3 −7.8494.
ΔE = 21×(−1.4210) + 5×(−2.2847) + 11×(−7.8494) − 18×(−3.7116) − 27×(0.0000) ≈ −60.80 ± 1.5 eV

Tb2S3 + Pr2S3: no products of lower energy found

* * *

PdTe + Dy2Te3: no products of lower energy found

Li2Se + OsSe2: no products of lower energy found

TlCl3 + TcCl4: no products of lower energy found